## GLuRu2, G = Sm, Dy, Ho and Tm, space group Fm-3m (No. 225) (computed, from a machine-learned potential, ±0.05 eV/atom)

compound,a (Å),G–Ru distance (Å),formation energy from the elements (eV/atom)
SmLuRu2,6.718,2.91,-0.290
DyLuRu2,6.667,2.89,-0.359
HoLuRu2,6.657,2.88,-0.372
TmLuRu2,6.632,2.87,-0.387

* * *

## XDyTl2, X = La, Pr, Nd and Lu, space group Fm-3m (No. 225)

| compound | a (Å) | volume per formula unit (Å³) | energy of formation (eV/atom) |
| --- | --- | --- | --- |
| LaDyTl2 | 7.678 | 113.1 | −0.536 |
| PrDyTl2 | 7.600 | 109.7 | −0.550 |
| NdDyTl2 | 7.580 | 108.9 | −0.551 |
| LuDyTl2 | 7.433 | 102.6 | −0.479 |

* * *

## TMn2, T = Pr, Nd, Sm, Tb, Dy, Ho, Er, Tm, Yb and Lu, space group P6_3/mmc (No. 194)

| compound | a (Å) | c (Å) | T–Mn distance (Å) | formation energy (eV/atom) |
| --- | --- | --- | --- | --- |
| PrMn2 | 5.584 | 9.144 | 3.27 | 0.035 |
| NdMn2 | 5.561 | 9.076 | 3.26 | 0.031 |
| SmMn2 | 5.505 | 8.950 | 3.22 | 0.011 |
| TbMn2 | 5.458 | 8.644 | 3.12 | -0.013 |
| DyMn2 | 5.422 | 8.590 | 3.10 | -0.025 |
| HoMn2 | 5.393 | 8.563 | 3.09 | -0.030 |
| ErMn2 | 5.364 | 8.546 | 3.08 | -0.042 |
| TmMn2 | 5.333 | 8.531 | 3.07 | -0.049 |
| YbMn2 | 5.450 | 8.696 | 3.14 | 0.133 |
| LuMn2 | 5.268 | 8.526 | 3.06 | -0.057 |

* * *

## AMn6Sn4Ge2, A = Sm, Tb, Dy, Ho, Er, Tm and Lu, space group P6/mmm (No. 191) (±0.05 eV per atom)

- SmMn6Sn4Ge2: a 5.377 Å, c 8.718 Å, A–Sn distance 2.94 Å, formation energy from the elements -3.85 eV per formula unit
- TbMn6Sn4Ge2: a 5.359 Å, c 8.692 Å, A–Sn distance 2.92 Å, formation energy from the elements -3.90 eV per formula unit
- DyMn6Sn4Ge2: a 5.356 Å, c 8.687 Å, A–Sn distance 2.92 Å, formation energy from the elements -3.91 eV per formula unit
- HoMn6Sn4Ge2: a 5.350 Å, c 8.680 Å, A–Sn distance 2.91 Å, formation energy from the elements -3.91 eV per formula unit
- ErMn6Sn4Ge2: a 5.345 Å, c 8.672 Å, A–Sn distance 2.90 Å, formation energy from the elements -3.90 eV per formula unit
- TmMn6Sn4Ge2: a 5.342 Å, c 8.667 Å, A–Sn distance 2.90 Å, formation energy from the elements -3.85 eV per formula unit
- LuMn6Sn4Ge2: a 5.335 Å, c 8.643 Å, A–Sn distance 2.88 Å, formation energy from the elements -3.77 eV per formula unit

* * *

## AMnO3, A = Pr, Sm, Dy and Ho, space group Pnma (No. 62) (±3 kJ/mol per atom)

| compound | a (Å) | b (Å) | c (Å) | volume per formula unit (Å³) | A–O distance (Å) | energy of formation (kJ/mol) |
| --- | --- | --- | --- | --- | --- | --- |
| PrMnO3 | 5.819 | 7.549 | 5.416 | 59.5 | 2.36 | -1446 |
| SmMnO3 | 5.863 | 7.437 | 5.335 | 58.2 | 2.31 | -1445 |
| DyMnO3 | 5.840 | 7.348 | 5.259 | 56.4 | 2.25 | -1464 |
| HoMnO3 | 5.834 | 7.324 | 5.240 | 56.0 | 2.24 | -1469 |

* * *

## EMnO3, E = Dy, Ho, Er, Tm and Lu, space group P6_3cm (No. 185) (±0.03 eV per atom)

DyMnO3: a 6.145 Å; c 11.385 Å; volume per formula unit 62.1 Å³; energy of formation -15.17 eV per formula unit. HoMnO3: a 6.117 Å; c 11.380 Å; volume per formula unit 61.5 Å³; energy of formation -15.25 eV per formula unit. ErMnO3: a 6.094 Å; c 11.368 Å; volume per formula unit 60.9 Å³; energy of formation -15.32 eV per formula unit. TmMnO3: a 6.068 Å; c 11.357 Å; volume per formula unit 60.4 Å³; energy of formation -15.32 eV per formula unit. LuMnO3: a 6.020 Å; c 11.350 Å; volume per formula unit 59.4 Å³; energy of formation -15.32 eV per formula unit.